## Crystal structures (computed, ±5 kJ/mol per atom)

### KEuFeSnO6
Space group F-43m (No. 216), 40 atoms in the conventional cell
Cell: a = 7.798 Å
K ×4 at 0.5000 0.5000 0.0000
Eu ×4 at 0.0000 0.5000 0.0000
Fe ×4 at 0.2500 0.7500 0.7500
Sn ×4 at 0.7500 0.7500 0.7500
O ×24 at 0.0075 0.2500 0.2500
Volume 118.5 Å³ per formula unit, formation energy -1915 kJ/mol
Same arrangement of atoms: KSrSmFeO6, NaSrNdWO6, KCeHfZrO6, KLaCeSnO6

---

### Tb6H44N8O51
Space group P-1 (No. 2), 218 atoms in the conventional cell
Cell: a = 11.428 Å, b = 11.544 Å, c = 16.486 Å, α = 90.89 °, β = 91.22 °, γ = 113.29 °
Tb: neighbours 9 O at 2.33–2.62 Å
H: neighbours 1 O at 0.96–0.98 Å
N: neighbours 3 O at 1.22–1.27 Å
O: neighbours 0 to 6 Tb at 2.33–2.62 Å, 0 to 2 H at 0.96–0.98 Å, 0 to 1 N at 1.22–1.27 Å
Volume 998.3 Å³ per formula unit, formation energy -13973 kJ/mol

---

### Na7Zr3NbSi6O24
Space group P1 (No. 1), 123 atoms in the conventional cell
Cell: a = 9.075 Å, b = 9.080 Å, c = 22.100 Å, α = 89.78 °, β = 89.73 °, γ = 60.10 °
Na: neighbours 6 to 8 O at 2.33–3.00 Å
Zr: neighbours 6 O at 1.99–2.20 Å
Nb: neighbours 6 O at 1.90–2.05 Å
Si: neighbours 4 O at 1.59–1.68 Å
O: neighbours 1 Si at 1.59–1.68 Å, 0 to 1 Zr at 1.99–2.20 Å, 0 to 3 Na at 2.33–3.00 Å, 0 to 1 Nb at 1.90–2.05 Å
Volume 526.2 Å³ per formula unit, formation energy -12034 kJ/mol

---

### La3Nd3Al22
Space group Cm (No. 8), 56 atoms in the conventional cell
Cell: a = 16.388 Å, b = 4.379 Å, c = 16.386 Å, β = 103.79 °
La ×2 at 0.8415 0.5000 0.6580
La ×2 at 0.8418 0.0000 0.1587
La ×2 at 0.6584 0.5000 0.8416
Nd ×2 at 0.6585 0.0000 0.3416
Nd ×2 at 0.5004 0.5000 0.0007
Nd ×2 at 0.9998 0.5000 0.4991
Al ×2 at 0.6466 0.0000 0.9844
Al ×2 at 0.6457 0.5000 0.4815
Al ×2 at 0.8535 0.0000 0.5161
Al ×2 at 0.8540 0.5000 0.0170
Al ×2 at 0.5170 0.0000 0.8544
Al ×2 at 0.5170 0.5000 0.3531
Al ×2 at 0.9833 0.0000 0.6457
Al ×2 at 0.9837 0.5000 0.1469
Al ×2 at 0.6427 0.5000 0.6418
Al ×2 at 0.6434 0.0000 0.1450
Al ×2 at 0.8572 0.5000 0.8571
Al ×2 at 0.8560 0.0000 0.3567
Al ×2 at 0.7499 0.0000 0.7496
Al ×2 at 0.7491 0.5000 0.2513
Al ×2 at 0.7950 0.0000 0.9332
Al ×2 at 0.7933 0.5000 0.4321
Al ×2 at 0.7050 0.0000 0.5653
Al ×2 at 0.7053 0.5000 0.0679
Al ×2 at 0.5667 0.0000 0.7050
Al ×2 at 0.5680 0.5000 0.2067
Al ×2 at 0.9335 0.0000 0.7948
Al ×2 at 0.9332 0.5000 0.2949
Volume 571.0 Å³ per formula unit, formation energy -1137 kJ/mol

---

### Y5Sb3F
Space group P6_3/mcm (No. 193), 18 atoms in the conventional cell
Cell: a = 8.882 Å, c = 6.183 Å
Y ×6 at 0.0000 0.7439 0.7500
Y ×4 at 0.6667 0.3333 0.5000
Sb ×6 at 0.0000 0.3874 0.7500
F ×2 at 0.0000 0.0000 0.5000
Volume 211.2 Å³ per formula unit, formation energy -1333 kJ/mol
Same arrangement of atoms: Zr5Si3N, La5In3Br, Y5Si3H, La5Bi3Br

---

### Na3Zr2Si2PO12
Space group P1 (No. 1), 80 atoms in the conventional cell
Cell: a = 9.020 Å, b = 9.170 Å, c = 15.623 Å, α = 74.01 °, β = 89.93 °, γ = 61.34 °
Na: neighbours 5 to 8 O at 2.29–3.04 Å
Zr: neighbours 6 O at 1.97–2.23 Å
Si: neighbours 4 O at 1.61–1.64 Å
P: neighbours 4 O at 1.52–1.54 Å
O: neighbours 0 to 1 P at 1.52–1.54 Å, 1 Zr at 1.97–2.23 Å, 0 to 2 Na at 2.29–3.04 Å, 0 to 1 Si at 1.61–1.64 Å
Volume 269.2 Å³ per formula unit, formation energy -5945 kJ/mol